# Crystal structures (calculated, machine-learned potential, ±0.7 kcal/mol per atom)

Ge7O16
Space group P1 (No. 1), 23 atoms in the conventional cell
Cell: a = 6.902 Å, b = 7.408 Å, c = 8.699 Å, α = 79.12 °, β = 89.71 °, γ = 86.97 °
Ge ×1 at 0.0084 0.4742 0.1159; neighbours 4 O at 1.74–1.78 Å, 1 Ge at 2.56 Å
Ge ×1 at 0.9653 0.9633 0.4940; neighbours 4 O at 1.73 Å
Ge ×1 at 0.5178 0.9811 0.9840; neighbours 4 O at 1.72–1.78 Å
Ge ×1 at 0.1709 0.8013 0.2269; neighbours 4 O at 1.70–1.81 Å
Ge ×1 at 0.0668 0.1882 0.7515; neighbours 4 O at 1.74–1.77 Å
Ge ×1 at 0.8100 0.1867 0.1741; neighbours 4 O at 1.73–1.80 Å, 1 Ge at 2.56 Å
Ge ×1 at 0.8775 0.7985 0.8424; neighbours 4 O at 1.73–1.76 Å
O ×1 at 0.3727 0.8948 0.1388; neighbours 2 Ge at 1.70–1.72 Å
O ×1 at 0.1687 0.5660 0.2303; neighbours 2 Ge at 1.74 Å
O ×1 at 0.1542 0.8459 0.4145; neighbours 2 Ge at 1.73 Å
O ×1 at 0.4063 0.0709 0.8000; neighbours 1 O at 1.48 Å, 1 Ge at 1.78 Å
O ×1 at 0.2963 0.2457 0.8098; neighbours 1 O at 1.48 Å, 1 Ge at 1.76 Å
O ×1 at 0.0600 0.1475 0.5613; neighbours 2 Ge at 1.74 Å
O ×1 at 0.6398 0.1565 0.0377; neighbours 2 Ge at 1.72 Å
O ×1 at 0.7770 0.4238 0.1942; neighbours 2 Ge at 1.76–1.80 Å
O ×1 at 0.7848 0.0432 0.3557; neighbours 2 Ge at 1.74 Å
O ×1 at 0.6520 0.7989 0.9298; neighbours 2 Ge at 1.73 Å
O ×1 at 0.0154 0.6037 0.9266; neighbours 2 Ge at 1.73–1.74 Å
O ×1 at 0.8574 0.8127 0.6424; neighbours 2 Ge at 1.73 Å
O ×1 at 0.8999 0.3786 0.7487; neighbours 1 Ge at 1.77 Å
O ×1 at 0.9419 0.8943 0.1385; neighbours 1 Ge at 1.81 Å
O ×1 at 0.0049 0.9860 0.8768; neighbours 2 Ge at 1.75 Å
O ×1 at 0.0520 0.2381 0.1061; neighbours 2 Ge at 1.78–1.80 Å
Volume 436.2 Å³ per formula unit, formation energy -770 kcal/mol

GeO2
Space group P3_121 (No. 152), 9 atoms in the conventional cell
Cell: a = 4.961 Å, c = 5.632 Å
Ge ×3 at 0.5500 0.5500 0.5000; neighbours 4 O at 1.73 Å
O ×6 at 0.3040 0.3961 0.2562; neighbours 2 Ge at 1.73 Å
Volume 40.0 Å³ per formula unit, formation energy -134 kcal/mol

GeP2O9
Space group P2_1/c (No. 14), 48 atoms in the conventional cell
Cell: a = 8.283 Å, b = 4.822 Å, c = 15.124 Å, β = 99.63 °
Ge ×4 at 0.2544 0.7566 0.0047; neighbours 6 O at 1.84–1.86 Å
P ×4 at 0.4522 0.2525 0.1027; neighbours 4 O at 1.51–1.59 Å
P ×4 at 0.9415 0.7521 0.5955; neighbours 4 O at 1.50–1.64 Å
O ×4 at 0.6013 0.1379 0.0696; neighbours 1 P at 1.51 Å, 1 Ge at 1.84 Å
O ×4 at 0.4170 0.5526 0.0764; neighbours 1 P at 1.52 Å, 1 Ge at 1.86 Å
O ×4 at 0.3078 0.0572 0.0797; neighbours 1 P at 1.52 Å, 1 Ge at 1.85 Å
O ×4 at 0.4887 0.2937 0.2083; neighbours 1 P at 1.59 Å
O ×4 at 0.7990 0.9429 0.5656; neighbours 1 P at 1.50 Å, 1 Ge at 1.86 Å
O ×4 at 0.9070 0.4534 0.5690; neighbours 1 P at 1.51 Å, 1 Ge at 1.85 Å
O ×4 at 0.9736 0.7598 0.7055; neighbours 1 O at 1.34 Å, 1 P at 1.64 Å
O ×4 at 0.8958 0.1457 0.4236; neighbours 1 P at 1.51 Å, 1 Ge at 1.86 Å
O ×4 at 0.8311 0.7162 0.7346; neighbours 1 O at 1.34 Å
Volume 148.9 Å³ per formula unit, formation energy -460 kcal/mol

GeP3O6
Space group R3 (No. 146), 60 atoms in the conventional cell
Cell: a = 10.713 Å, c = 10.350 Å
Ge ×3 at 0.0000 0.0000 0.4448; neighbours 3 O at 1.97 Å
Ge ×3 at 0.0000 0.0000 0.9969; neighbours 6 O at 1.85–1.89 Å
P ×9 at 0.8207 0.7773 0.7692; neighbours 2 O at 1.48–1.55 Å
P ×9 at 0.2385 0.2114 0.2173; neighbours 2 O at 1.52 Å
O ×9 at 0.1882 0.5188 0.5698; neighbours 1 P at 1.55 Å, 1 Ge at 1.85 Å
O ×9 at 0.8062 0.4827 0.4343; neighbours 1 P at 1.52 Å, 1 Ge at 1.89 Å
O ×9 at 0.9490 0.8061 0.6924; neighbours 1 P at 1.48 Å
O ×9 at 0.1705 0.1213 0.3379; neighbours 1 P at 1.52 Å, 1 Ge at 1.97 Å
Volume 171.5 Å³ per formula unit, formation energy -362 kcal/mol

Ge5P6O25
Space group R-3 (No. 148), 108 atoms in the conventional cell
Cell: a = 7.962 Å, c = 24.851 Å
Ge ×6 at 0.6667 0.3333 0.9013; neighbours 4 O at 1.69–1.73 Å
Ge ×6 at 0.0000 0.0000 0.8235; neighbours 6 O at 1.83–1.88 Å
Ge ×3 at 0.3333 0.6667 0.6667; neighbours 6 O at 1.85 Å
P ×18 at 0.0231 0.7331 0.9088; neighbours 4 O at 1.50–1.57 Å
O ×18 at 0.2083 0.7546 0.8866; neighbours 1 P at 1.50 Å, 1 Ge at 1.83 Å
O ×18 at 0.8841 0.5176 0.9266; neighbours 1 P at 1.57 Å, 1 Ge at 1.73 Å
O ×3 at 0.6667 0.3333 0.8333; neighbours 2 Ge at 1.69 Å
O ×18 at 0.4654 0.5772 0.7998; neighbours 1 P at 1.53 Å, 1 Ge at 1.88 Å
O ×18 at 0.5529 0.7433 0.7080; neighbours 1 P at 1.51 Å, 1 Ge at 1.85 Å
Volume 454.7 Å³ per formula unit, formation energy -1886 kcal/mol

GeP2O7
Space group P-1 (No. 2), 20 atoms in the conventional cell
Cell: a = 4.642 Å, b = 6.712 Å, c = 7.707 Å, α = 91.52 °, β = 92.76 °, γ = 105.50 °
Ge ×1 at 0.5000 0.5000 0.5000; neighbours 6 O at 1.84–1.86 Å
Ge ×1 at 0.0000 0.0000 0.0000; neighbours 6 O at 1.85 Å
P ×2 at 0.8880 0.2541 0.3107; neighbours 4 O at 1.51–1.59 Å
P ×2 at 0.4757 0.8604 0.2371; neighbours 4 O at 1.50–1.59 Å
O ×2 at 0.2006 0.9332 0.1936; neighbours 1 P at 1.51 Å, 1 Ge at 1.85 Å
O ×2 at 0.1550 0.2943 0.4391; neighbours 1 P at 1.51 Å, 1 Ge at 1.84 Å
O ×2 at 0.6926 0.0331 0.3630; neighbours 2 P at 1.59 Å
O ×2 at 0.2998 0.5947 0.6745; neighbours 1 P at 1.51 Å, 1 Ge at 1.86 Å
O ×2 at 0.6166 0.3307 0.6592; neighbours 1 P at 1.50 Å, 1 Ge at 1.85 Å
O ×2 at 0.0409 0.7666 0.8778; neighbours 1 P at 1.52 Å, 1 Ge at 1.86 Å
O ×2 at 0.3555 0.1649 0.9215; neighbours 1 P at 1.51 Å, 1 Ge at 1.86 Å
Volume 115.5 Å³ per formula unit, formation energy -539 kcal/mol


### SiGe2S2O12
Space group Cc (No. 9), 204 atoms in the conventional cell
Cell: a = 14.010 Å, b = 8.085 Å, c = 21.388 Å, β = 90.54 °
Si ×4 at 0.1480 0.1545 0.2540; neighbours 4 O at 1.59–1.62 Å
Si ×4 at 0.1688 0.2078 0.5828; neighbours 4 O at 1.60–1.62 Å
Si ×4 at 0.4722 0.1354 0.9165; neighbours 4 O at 1.61 Å
Ge ×4 at 0.0088 0.0235 0.3554; neighbours 6 O at 1.73–1.99 Å
Ge ×4 at 0.0068 0.9941 0.6422; neighbours 6 O at 1.73–1.96 Å
Ge ×4 at 0.1688 0.4918 0.6939; neighbours 6 O at 1.73–1.96 Å
Ge ×4 at 0.1609 0.5090 0.9815; neighbours 6 O at 1.73–1.97 Å
Ge ×4 at 0.3302 0.9941 0.0195; neighbours 6 O at 1.72–2.00 Å
Ge ×4 at 0.3338 0.0067 0.3091; neighbours 6 O at 1.72–2.05 Å
S ×4 at 0.0017 0.7280 0.2491; neighbours 4 O at 1.46 Å
S ×4 at 0.3597 0.6563 0.2450; neighbours 4 O at 1.46 Å
S ×4 at 0.0218 0.6386 0.5873; neighbours 4 O at 1.46 Å
S ×4 at 0.3090 0.6388 0.5835; neighbours 4 O at 1.46 Å
S ×4 at 0.3328 0.7100 0.9120; neighbours 4 O at 1.45–1.48 Å
S ×4 at 0.1901 0.1413 0.9196; neighbours 4 O at 1.46–1.48 Å
O ×4 at 0.0395 0.8466 0.2944; neighbours 1 S at 1.46 Å, 1 Ge at 1.99 Å
O ×4 at 0.4022 0.5703 0.2987; neighbours 1 S at 1.47 Å, 1 Ge at 1.95 Å
O ×4 at 0.0947 0.1450 0.3204; neighbours 1 Si at 1.61 Å, 1 Ge at 1.73 Å
O ×4 at 0.4930 0.6997 0.6864; neighbours 1 S at 1.47 Å, 1 Ge at 1.92 Å
O ×4 at 0.0786 0.9023 0.6987; neighbours 1 Si at 1.59 Å, 1 Ge at 1.73 Å
O ×4 at 0.3937 0.4115 0.6857; neighbours 1 S at 1.47 Å, 1 Ge at 1.96 Å
O ×4 at 0.1710 0.3238 0.6439; neighbours 1 Si at 1.61 Å, 1 Ge at 1.73 Å
O ×4 at 0.0621 0.5934 0.6480; neighbours 1 S at 1.46 Å, 1 Ge at 1.96 Å
O ×4 at 0.2612 0.6147 0.6433; neighbours 1 S at 1.46 Å, 1 Ge at 1.96 Å
O ×4 at 0.1367 0.6909 0.0213; neighbours 1 Si at 1.61 Å, 1 Ge at 1.73 Å
O ×4 at 0.2726 0.4760 0.0356; neighbours 1 S at 1.47 Å, 1 Ge at 1.96 Å
O ×4 at 0.0958 0.3570 0.0389; neighbours 1 S at 1.47 Å, 1 Ge at 1.97 Å
O ×4 at 0.3638 0.7941 0.9695; neighbours 1 S at 1.47 Å, 1 Ge at 2.00 Å
O ×4 at 0.2187 0.0136 0.9658; neighbours 1 S at 1.48 Å, 1 Ge at 1.94 Å
O ×4 at 0.3947 0.1201 0.9711; neighbours 1 Si at 1.61 Å, 1 Ge at 1.72 Å
O ×4 at 0.2908 0.1748 0.3659; neighbours 1 S at 1.48 Å, 1 Ge at 1.92 Å
O ×4 at 0.4315 0.9476 0.3527; neighbours 1 Si at 1.62 Å, 1 Ge at 1.72 Å
O ×4 at 0.2452 0.8630 0.3622; neighbours 1 S at 1.46 Å, 1 Ge at 2.05 Å
O ×4 at 0.4171 0.3643 0.3848; neighbours 1 S at 1.45 Å, 1 Ge at 1.93 Å
O ×4 at 0.4795 0.6652 0.4128; neighbours 1 Si at 1.62 Å, 1 Ge at 1.73 Å
O ×4 at 0.0879 0.8861 0.4078; neighbours 1 S at 1.47 Å, 1 Ge at 1.92 Å
O ×4 at 0.0930 0.0611 0.5906; neighbours 1 Si at 1.60 Å, 1 Ge at 1.73 Å
O ×4 at 0.4799 0.3051 0.5908; neighbours 1 S at 1.47 Å, 1 Ge at 1.92 Å
O ×4 at 0.4116 0.6057 0.5891; neighbours 1 S at 1.47 Å, 1 Ge at 1.96 Å
O ×4 at 0.0673 0.4125 0.7472; neighbours 1 S at 1.46 Å, 1 Ge at 1.94 Å
O ×4 at 0.1797 0.6563 0.7451; neighbours 1 Si at 1.60 Å, 1 Ge at 1.73 Å
O ×4 at 0.2564 0.3730 0.7479; neighbours 1 S at 1.47 Å, 1 Ge at 1.93 Å
O ×4 at 0.2588 0.5873 0.9239; neighbours 1 S at 1.46 Å, 1 Ge at 1.96 Å
O ×4 at 0.2043 0.3043 0.9472; neighbours 1 S at 1.46 Å, 1 Ge at 1.91 Å
O ×4 at 0.0678 0.5265 0.9274; neighbours 1 Si at 1.62 Å, 1 Ge at 1.74 Å
O ×4 at 0.2745 0.8692 0.0736; neighbours 1 Si at 1.62 Å, 1 Ge at 1.73 Å
O ×4 at 0.2912 0.1884 0.0669; neighbours 1 S at 1.46 Å, 1 Ge at 1.95 Å
O ×4 at 0.4469 0.9799 0.0716; neighbours 1 S at 1.46 Å, 1 Ge at 1.97 Å
O ×4 at 0.4055 0.1735 0.2655; neighbours 1 S at 1.46 Å, 1 Ge at 1.93 Å
O ×4 at 0.3787 0.8338 0.2475; neighbours 1 S at 1.46 Å, 1 Ge at 2.03 Å
O ×4 at 0.2408 0.0346 0.2567; neighbours 1 Si at 1.62 Å, 1 Ge at 1.73 Å
Volume 201.9 Å³ per formula unit, formation energy -719 kcal/mol

### SnSiGeS2O12
Space group P1 (No. 1), 102 atoms in the conventional cell
Cell: a = 8.168 Å, b = 8.171 Å, c = 22.182 Å, α = 89.90 °, β = 89.97 °, γ = 60.01 °
Si: neighbours 4 O at 1.59–1.63 Å
Sn: neighbours 6 O at 1.90–2.18 Å
Ge: neighbours 6 O at 1.71–2.10 Å
S: neighbours 4 O at 1.45–1.48 Å
O: neighbours 0 to 1 S at 1.45–1.48 Å, 0 to 1 Sn at 1.90–2.18 Å, 0 to 1 Si at 1.59–1.63 Å, 0 to 1 Ge at 1.71–2.10 Å
Volume 213.7 Å³ per formula unit, formation energy -727 kcal/mol

### Ta2Si3Ge2S3O24
Space group P1 (No. 1), 102 atoms in the conventional cell
Cell: a = 8.380 Å, b = 8.409 Å, c = 21.940 Å, α = 90.03 °, β = 90.43 °, γ = 119.39 °
Ta: neighbours 6 O at 1.83–2.23 Å
Si: neighbours 4 O at 1.58–1.66 Å
Ge: neighbours 4 to 6 O at 1.69–2.18 Å
S: neighbours 4 O at 1.41–1.51 Å
O: neighbours 0 to 1 S at 1.41–1.51 Å, 0 to 1 Ge at 1.69–2.18 Å, 0 to 1 Si at 1.58–1.66 Å, 0 to 1 Ta at 1.83–2.23 Å
Volume 449.0 Å³ per formula unit, formation energy -1768 kcal/mol

### ZnSiGe3S5O24
Space group P1 (No. 1), 102 atoms in the conventional cell
Cell: a = 8.028 Å, b = 8.058 Å, c = 21.541 Å, α = 89.46 °, β = 89.71 °, γ = 60.13 °
Zn: neighbours 6 O at 1.89–2.21 Å
Si: neighbours 4 O at 1.56–1.65 Å
Ge: neighbours 6 O at 1.71–2.05 Å
S: neighbours 4 O at 1.42–1.52 Å
O: neighbours 0 to 1 S at 1.42–1.52 Å, 0 to 1 Zn at 1.89–2.21 Å, 0 to 1 Ge at 1.71–2.05 Å, 0 to 1 Si at 1.56–1.65 Å
Volume 402.8 Å³ per formula unit, formation energy -1336 kcal/mol

### ZrSiGeS2O12
Space group P1 (No. 1), 102 atoms in the conventional cell
Cell: a = 8.307 Å, b = 8.318 Å, c = 22.460 Å, α = 90.13 °, β = 90.11 °, γ = 119.91 °
Zr: neighbours 6 O at 1.90–2.27 Å
Si: neighbours 4 O at 1.59–1.63 Å
Ge: neighbours 6 O at 1.72–2.11 Å
S: neighbours 4 O at 1.45–1.49 Å
O: neighbours 0 to 1 S at 1.45–1.49 Å, 0 to 1 Zr at 1.90–2.27 Å, 0 to 1 Si at 1.59–1.63 Å, 0 to 1 Ge at 1.72–2.11 Å
Volume 224.2 Å³ per formula unit, formation energy -866 kcal/mol

### Ge3Sb2O9
Space group P6_3/m (No. 176), 28 atoms in the conventional cell
Cell: a = 7.056 Å, c = 9.559 Å
Ge ×6 at 0.9189 0.7107 0.7500; neighbours 4 O at 1.73–1.76 Å
Sb ×4 at 0.3333 0.6667 0.9848; neighbours 3 O at 1.98 Å
O ×12 at 0.0984 0.4331 0.4005; neighbours 1 Ge at 1.73 Å, 1 Sb at 1.98 Å
O ×6 at 0.8095 0.0727 0.2500; neighbours 2 Ge at 1.74 Å
Volume 206.1 Å³ per formula unit, formation energy -577 kcal/mol

### Ge2Sb2O5
Space group Cm (No. 8), 18 atoms in the conventional cell
Cell: a = 21.919 Å, b = 3.673 Å, c = 3.265 Å, β = 98.28 °
Ge ×2 at 0.1537 0.0000 0.0214; neighbours 4 O at 1.81–1.95 Å, 1 Sb at 2.64 Å
Ge ×2 at 0.9312 0.0000 0.8645; neighbours 5 O at 1.80–1.87 Å
Sb ×2 at 0.2753 0.0000 0.1411; neighbours 1 Ge at 2.64 Å, 2 Sb at 3.26 Å
Sb ×2 at 0.0426 0.5000 0.2820; neighbours 4 O at 2.10–2.31 Å
O ×2 at 0.1239 0.5000 0.0131; neighbours 2 Ge at 1.95 Å, 1 Sb at 2.10 Å
O ×2 at 0.9453 0.5000 0.8998; neighbours 2 Ge at 1.86 Å, 1 Sb at 2.31 Å
O ×2 at 0.0176 0.0000 0.9558; neighbours 1 Ge at 1.87 Å, 2 Sb at 2.15 Å
O ×2 at 0.1163 0.0000 0.4882; neighbours 2 Ge at 1.81–1.83 Å
O ×2 at 0.8942 0.0000 0.3340; neighbours 2 Ge at 1.80–1.84 Å
Volume 130.1 Å³ per formula unit, formation energy -256 kcal/mol

### Ge2SbO6
Space group P1 (No. 1), 18 atoms in the conventional cell
Cell: a = 5.627 Å, b = 6.730 Å, c = 6.850 Å, α = 87.78 °, β = 76.80 °, γ = 72.58 °
Ge ×1 at 0.7514 0.2176 0.3928; neighbours 4 O at 1.73–1.80 Å
Ge ×1 at 0.7914 0.6150 0.7688; neighbours 4 O at 1.73–1.75 Å
Ge ×1 at 0.2595 0.7846 0.6013; neighbours 4 O at 1.71–1.77 Å
Ge ×1 at 0.2360 0.3765 0.2438; neighbours 4 O at 1.71–1.77 Å
Sb ×1 at 0.7384 0.1124 0.8859; neighbours 6 O at 1.95–2.17 Å
Sb ×1 at 0.2337 0.8391 0.1047; neighbours 3 O at 1.94–2.11 Å
O ×1 at 0.4865 0.4031 0.3409; neighbours 2 Ge at 1.73 Å
O ×1 at 0.0989 0.5954 0.6345; neighbours 2 Ge at 1.73–1.75 Å
O ×1 at 0.5705 0.6615 0.6193; neighbours 2 Ge at 1.73 Å
O ×1 at 0.9987 0.3088 0.4193; neighbours 2 Ge at 1.73 Å
O ×1 at 0.0726 0.6155 0.1712; neighbours 1 Ge at 1.71 Å, 1 Sb at 1.97 Å
O ×1 at 0.2610 0.8980 0.3729; neighbours 1 Ge at 1.71 Å, 1 Sb at 1.94 Å
O ×1 at 0.7635 0.3934 0.9033; neighbours 1 Ge at 1.75 Å, 1 Sb at 1.95 Å
O ×1 at 0.6618 0.1064 0.6213; neighbours 1 Ge at 1.74 Å, 1 Sb at 1.96 Å
O ×1 at 0.8680 0.0592 0.1645; neighbours 1 Ge at 1.80 Å, 2 Sb at 2.11–2.17 Å
O ×1 at 0.7179 0.8282 0.9338; neighbours 1 Ge at 1.75 Å, 1 Sb at 1.96 Å
O ×1 at 0.1064 0.9926 0.7794; neighbours 1 Ge at 1.77 Å, 1 Sb at 1.96 Å
O ×1 at 0.3841 0.1926 0.0425; neighbours 1 Ge at 1.77 Å, 1 Sb at 1.96 Å
Volume 120.4 Å³ per formula unit, formation energy -356 kcal/mol